Crystal structures (computed, machine-learned potential, ±0.05 eV/atom)

Na5Co2C4AsO16
Space group C2/c (No. 15), 112 atoms in the conventional cell
Cell: a = 13.425 Å, b = 13.679 Å, c = 9.675 Å, β = 132.88 °
Na ×4 at 0.0000 0.6601 0.7500; neighbours 6 O at 2.30–2.45 Å
Na ×8 at 0.6645 0.4144 0.1706; neighbours 6 O at 2.29–2.59 Å
Na ×8 at 0.7404 0.8417 0.6716; neighbours 8 O at 2.33–2.75 Å
Co ×4 at 0.0000 0.5000 0.0000; neighbours 6 O at 2.08–2.11 Å
Co ×4 at 0.2500 0.7500 0.5000; neighbours 6 O at 1.94–2.04 Å
As ×4 at 0.5000 0.6247 0.2500; neighbours 4 O at 1.66–1.70 Å
C ×8 at 0.8250 0.4632 0.5874; neighbours 3 O at 1.28 Å
C ×8 at 0.9915 0.7241 0.0586; neighbours 3 O at 1.27–1.29 Å
O ×8 at 0.8762 0.5286 0.5567; neighbours 1 C at 1.28 Å, 1 Co at 2.11 Å, 2 Na at 2.30–2.40 Å
O ×8 at 0.1127 0.7456 0.2119; neighbours 1 C at 1.28 Å, 1 Co at 2.04 Å, 2 Na at 2.33–2.52 Å
O ×8 at 0.7701 0.3883 0.4780; neighbours 1 C at 1.29 Å, 1 Co at 1.94 Å, 1 Na at 2.29 Å
O ×8 at 0.9701 0.6509 0.9598; neighbours 1 C at 1.27 Å, 1 Co at 2.09 Å, 2 Na at 2.33–2.69 Å
O ×8 at 0.8254 0.4726 0.7193; neighbours 1 C at 1.28 Å, 1 Co at 2.08 Å, 2 Na at 2.43–2.52 Å
O ×8 at 0.6328 0.6920 0.4220; neighbours 1 As at 1.66 Å, 4 Na at 2.45–2.71 Å
O ×8 at 0.5386 0.5390 0.1652; neighbours 1 As at 1.70 Å, 3 Na at 2.38–2.75 Å
O ×8 at 0.8924 0.7819 0.9966; neighbours 1 C at 1.29 Å, 1 Co at 1.98 Å, 1 Na at 2.45 Å
Volume 325.5 Å³ per formula unit, formation energy -1.602 eV/atom

---

RbGe
Space group P-43n (No. 218), 64 atoms in the conventional cell
Cell: a = 13.086 Å
Rb ×8 at 0.8327 0.8327 0.8327; neighbours 6 Ge at 3.59–3.72 Å, 9 Rb at 3.77–4.79 Å
Rb ×24 at 0.8358 0.6409 0.5647; neighbours 6 Ge at 3.46–3.72 Å, 9 Rb at 3.77–4.79 Å
Ge ×8 at 0.5694 0.5694 0.5694; neighbours 3 Ge at 2.57 Å, 6 Rb at 3.59–3.61 Å
Ge ×24 at 0.5639 0.8185 0.9244; neighbours 3 Ge at 2.56–2.59 Å, 6 Rb at 3.46–3.72 Å
Volume 70.0 Å³ per formula unit, formation energy -0.221 eV/atom
Same arrangement of atoms: KGe, RbSi, CsSn, KSi

---

CoH14C2N12O12
Space group P-1 (No. 2), 41 atoms in the conventional cell
Cell: a = 6.875 Å, b = 6.881 Å, c = 8.975 Å, α = 86.94 °, β = 81.77 °, γ = 62.30 °
Co ×1 at 0.5000 0.5000 0.0000; neighbours 2 O at 2.07 Å, 4 N at 2.13–2.16 Å
H ×2 at 0.9471 0.3155 0.9622; neighbours 1 O at 0.98 Å
H ×2 at 0.8766 0.4272 0.1246; neighbours 1 O at 0.97 Å
H ×2 at 0.6084 0.7248 0.5992; neighbours 1 N at 1.02 Å
H ×2 at 0.8150 0.1696 0.5170; neighbours 1 N at 1.01 Å
H ×2 at 0.8037 0.4197 0.4500; neighbours 1 N at 1.02 Å
H ×2 at 0.6327 0.7735 0.8569; neighbours 1 N at 1.02 Å
H ×2 at 0.3725 0.8606 0.8337; neighbours 1 N at 1.02 Å
C ×2 at 0.6691 0.4164 0.6676; neighbours 3 N at 1.32–1.36 Å
N ×2 at 0.5219 0.7236 0.8329; neighbours 2 H at 1.02 Å, 1 N at 1.41 Å, 1 Co at 2.13 Å
N ×2 at 0.5877 0.6326 0.6866; neighbours 1 H at 1.02 Å, 1 C at 1.33 Å, 1 N at 1.41 Å
N ×2 at 0.7668 0.3300 0.5330; neighbours 2 H at 1.01–1.02 Å, 1 C at 1.32 Å
N ×2 at 0.6357 0.3096 0.7932; neighbours 1 N at 1.35 Å, 1 C at 1.36 Å, 1 Co at 2.16 Å
N ×2 at 0.7296 0.0885 0.7903; neighbours 2 O at 1.23 Å, 1 N at 1.35 Å
N ×2 at 0.8097 0.7470 0.2958; neighbours 3 O at 1.24–1.26 Å
O ×2 at 0.7082 0.0050 0.9127; neighbours 1 N at 1.23 Å
O ×2 at 0.8272 0.9754 0.6751; neighbours 1 N at 1.24 Å
O ×2 at 0.8220 0.4065 0.0360; neighbours 2 H at 0.97 Å, 1 Co at 2.07 Å
O ×2 at 0.8696 0.8474 0.1941; neighbours 1 N at 1.25 Å
O ×2 at 0.9079 0.5396 0.2938; neighbours 1 N at 1.26 Å
O ×2 at 0.6567 0.8497 0.3969; neighbours 1 N at 1.24 Å
Volume 372.0 Å³ per formula unit, formation energy -0.340 eV/atom

---

Mg3W2Si3O12
Space group Ia-3d (No. 230), 160 atoms in the conventional cell
Cell: a = 11.840 Å
Mg ×24 at 0.1250 0.0000 0.2500; neighbours 8 O at 2.28–2.34 Å
Si ×24 at 0.7500 0.1250 0.0000; neighbours 4 O at 1.64 Å
W ×16 at 0.2500 0.7500 0.7500; neighbours 6 O at 2.09 Å
O ×96 at 0.3375 0.0357 0.5590; neighbours 1 Si at 1.64 Å, 1 W at 2.09 Å, 2 Mg at 2.28–2.34 Å
Volume 207.5 Å³ per formula unit, formation energy -2.571 eV/atom
Same arrangement of atoms: Y2Ti3Si3O12, Ca3Cr2Ti3O12, Tm3Sc2Al3O12, Nd3Lu2Ga3O12